## Crystal structures (computed, from a machine-learned potential, ±0.05 eV/atom)

### Zn3As2
Space group P4_2/nmc (No. 137), 40 atoms in the conventional cell, origin choice 2
Cell: a = 8.318 Å, c = 11.745 Å
Zn ×8 at 0.7500 0.4710 0.8594; neighbours 4 As at 2.45–2.82 Å
Zn ×8 at 0.7500 0.5303 0.1346; neighbours 4 As at 2.45–2.84 Å
Zn ×8 at 0.7500 0.4965 0.3950; neighbours 4 As at 2.41–2.67 Å
As ×4 at 0.7500 0.2500 0.9970; neighbours 6 Zn at 2.41–2.84 Å
As ×4 at 0.7500 0.7500 0.9952; neighbours 6 Zn at 2.41–2.82 Å
As ×8 at 0.0028 0.5028 0.7500; neighbours 6 Zn at 2.48–2.67 Å
Volume 101.6 Å³ per formula unit, formation energy -0.234 eV/atom

### Rb4ZnMo3O12
Space group Pbca (No. 61), 160 atoms in the conventional cell
Cell: a = 10.846 Å, b = 22.195 Å, c = 12.409 Å
Rb ×8 at 0.5819 0.0281 0.8728; neighbours 10 O at 2.84–3.34 Å
Rb ×8 at 0.9309 0.3395 0.8965; neighbours 9 O at 2.81–3.47 Å
Rb ×8 at 0.8974 0.1573 0.8760; neighbours 9 O at 2.79–3.41 Å
Rb ×8 at 0.5836 0.4679 0.8754; neighbours 9 O at 2.85–3.32 Å
Zn ×8 at 0.7841 0.2546 0.6795; neighbours 4 O at 1.90–2.00 Å
Mo ×8 at 0.5785 0.2342 0.8750; neighbours 4 O at 1.73–1.80 Å
Mo ×8 at 0.7532 0.4062 0.6237; neighbours 4 O at 1.75–1.82 Å
Mo ×8 at 0.7448 0.0927 0.6272; neighbours 4 O at 1.75–1.81 Å
O ×8 at 0.8329 0.4230 0.7427; neighbours 1 Mo at 1.75 Å, 4 Rb at 2.86–3.32 Å
O ×8 at 0.6021 0.4338 0.6330; neighbours 1 Mo at 1.75 Å, 4 Rb at 2.82–3.34 Å
O ×8 at 0.5836 0.1560 0.8848; neighbours 1 Mo at 1.74 Å, 3 Rb at 2.84–3.41 Å
O ×8 at 0.7252 0.2629 0.8298; neighbours 1 Mo at 1.80 Å, 1 Zn at 1.98 Å, 2 Rb at 2.92–3.05 Å
O ×8 at 0.8134 0.0613 0.7422; neighbours 1 Mo at 1.75 Å, 4 Rb at 2.85–3.33 Å
O ×8 at 0.7484 0.3255 0.5995; neighbours 1 Mo at 1.82 Å, 1 Zn at 1.90 Å, 2 Rb at 3.23–3.46 Å
O ×8 at 0.8305 0.4393 0.5149; neighbours 1 Mo at 1.75 Å, 4 Rb at 2.85–3.30 Å
O ×8 at 0.5893 0.0709 0.6228; neighbours 1 Mo at 1.76 Å, 4 Rb at 2.83–3.25 Å
O ×8 at 0.8193 0.0659 0.5113; neighbours 1 Mo at 1.75 Å, 4 Rb at 2.81–3.30 Å
O ×8 at 0.7593 0.1737 0.6313; neighbours 1 Mo at 1.81 Å, 1 Zn at 1.91 Å, 2 Rb at 3.41–3.47 Å
O ×8 at 0.5380 0.2634 0.9995; neighbours 1 Mo at 1.73 Å, 2 Rb at 2.79–2.87 Å
O ×8 at 0.9619 0.2551 0.7207; neighbours 1 Mo at 1.80 Å, 1 Zn at 2.00 Å, 2 Rb at 2.89–2.98 Å
Volume 373.4 Å³ per formula unit, formation energy -2.155 eV/atom